# Crystal structure (computed, ±0.05 eV/atom)

### MgAlH4O2F5
Space group Imma (No. 74), 52 atoms in the conventional cell
Cell: a = 7.066 Å, b = 10.190 Å, c = 6.539 Å
Mg ×4; neighbours 4 F at 1.97 Å, 2 O at 2.05 Å
Al ×4; neighbours 6 F at 1.79–1.83 Å
H ×16; neighbours 1 O at 0.97 Å
O ×8; neighbours 2 H at 0.97 Å, 1 Mg at 2.05 Å
F ×16; neighbours 1 Al at 1.79 Å, 1 Mg at 1.97 Å
F ×4; neighbours 2 Al at 1.83 Å
Volume 117.7 Å³ per formula unit, formation energy -2.633 eV/atom